Crystal structures of FeGe (calculated, from a machine-learned potential, ±1.3 kJ/mol)

a) C2/m, 27.5 Å³ per formula unit, relative energy 3.2 kJ/mol
   Fe: 4 Fe at 2.45–2.62 Å, 6 Ge at 2.47–2.49 Å
   Fe: 6 Ge at 2.42 Å, 4 Fe at 2.45–2.66 Å
   Fe: 7 Ge at 2.44–2.78 Å, 4 Fe at 2.48–2.66 Å
   Ge: 6 Fe at 2.42–2.67 Å, 2 Ge at 2.71 Å
   Ge: 7 Fe at 2.42–2.78 Å, 1 Ge at 2.82 Å
b) P2_13, 25.2 Å³ per formula unit, relative energy 1.3 kJ/mol
   Fe: 7 Ge at 2.36–2.62 Å, 6 Fe at 2.85 Å
   Ge: 7 Fe at 2.36–2.62 Å
c) P6/mmm, 28.7 Å³ per formula unit, relative energy 0.0 kJ/mol
   Fe: 4 Fe at 2.47 Å, 6 Ge at 2.47 Å
   Ge: 6 Fe at 2.47 Å
   Ge: 6 Fe at 2.48 Å, 3 Ge at 2.86 Å


Crystal structures of FeGeN2 (±0.6 kcal/mol)

A) Pbca, 46.6 Å³ per formula unit, energy above the lowest 0.0 kcal/mol
   Fe: 4 N at 2.00–2.16 Å
   Fe: 4 N at 2.03–2.24 Å
   Ge: 4 N at 1.85 Å
   Ge: 4 N at 1.84–1.87 Å
   N: 2 Ge at 1.85 Å, 2 Fe at 2.00–2.24 Å
   N: 2 Ge at 1.84–1.86 Å, 2 Fe at 2.03–2.16 Å
   N: 2 Ge at 1.85 Å, 2 Fe at 2.01–2.12 Å
   N: 2 Ge at 1.86 Å, 2 Fe at 2.03–2.12 Å

B) P2_1/c, 48.5 Å³ per formula unit, energy above the lowest 2.5 kcal/mol
   Fe: 4 N at 2.01–2.09 Å
   Ge: 4 N at 1.84–1.90 Å, 1 Ge at 2.68 Å
   N: 2 Ge at 1.87–1.90 Å, 2 Fe at 2.01–2.03 Å
   N: 2 Ge at 1.84 Å, 2 Fe at 2.09 Å